## Relaxed crystal structures (computed, ±0.03 eV/atom)

LiWP2O8
Space group P2_12_12_1 (No. 19), 48 atoms in the conventional cell
Cell: a = 5.114 Å, b = 10.428 Å, c = 11.190 Å
Li ×4 at 0.2738 0.2490 0.0875; neighbours 3 O at 1.85–2.03 Å
P ×4 at 0.7995 0.5894 0.0380; neighbours 4 O at 1.49–1.59 Å
P ×4 at 0.7382 0.3574 0.1739; neighbours 4 O at 1.49–1.60 Å
W ×4 at 0.7733 0.9107 0.1493; neighbours 6 O at 1.69–2.11 Å
O ×4 at 0.5984 0.5529 0.9449; neighbours 1 P at 1.51 Å, 1 W at 2.00 Å
O ×4 at 0.5685 0.9580 0.0017; neighbours 1 P at 1.53 Å, 1 W at 2.02 Å
O ×4 at 0.6459 0.2923 0.0627; neighbours 1 P at 1.49 Å, 2 Li at 1.85–1.98 Å
O ×4 at 0.7960 0.7266 0.0740; neighbours 1 P at 1.49 Å, 1 W at 2.10 Å
O ×4 at 0.7340 0.5092 0.1551; neighbours 2 P at 1.59 Å
O ×4 at 0.7553 0.0551 0.2177; neighbours 1 W at 1.69 Å
O ×4 at 0.4481 0.8341 0.2232; neighbours 1 P at 1.51 Å, 1 W at 2.02 Å
O ×4 at 0.0218 0.3250 0.2082; neighbours 1 P at 1.54 Å, 1 Li at 2.03 Å, 1 W at 2.11 Å
Volume 149.2 Å³ per formula unit, formation energy -2.381 eV/atom

---

Li3W2P3O12
Space group P2_1/c (No. 14), 80 atoms in the conventional cell
Cell: a = 8.708 Å, b = 8.849 Å, c = 15.027 Å, β = 124.37 °
Li ×4 at 0.7311 0.0806 0.7891; neighbours 5 O at 1.92–2.29 Å
Li ×4 at 0.0996 0.7647 0.3186; neighbours 4 O at 1.91–1.99 Å
Li ×4 at 0.4883 0.7338 0.6796; neighbours 4 O at 1.88–2.02 Å
P ×4 at 0.9448 0.2473 0.9973; neighbours 4 O at 1.50–1.54 Å
P ×4 at 0.5425 0.3956 0.6492; neighbours 4 O at 1.50–1.56 Å
P ×4 at 0.2412 0.0908 0.3502; neighbours 4 O at 1.49–1.55 Å
W ×4 at 0.6412 0.5423 0.8862; neighbours 6 O at 2.06–2.16 Å
W ×4 at 0.1382 0.4519 0.3858; neighbours 6 O at 2.06–2.13 Å
O ×4 at 0.0430 0.8618 0.0781; neighbours 1 P at 1.54 Å, 1 Li at 1.92 Å, 1 W at 2.10 Å
O ×4 at 0.8909 0.6487 0.9414; neighbours 1 P at 1.50 Å, 1 W at 2.06 Å
O ×4 at 0.6002 0.9079 0.6680; neighbours 1 P at 1.55 Å, 2 Li at 1.88–2.15 Å, 1 W at 2.14 Å
O ×4 at 0.2674 0.5980 0.3343; neighbours 1 P at 1.53 Å, 1 Li at 1.99 Å, 1 W at 2.13 Å
O ×4 at 0.7581 0.3292 0.9222; neighbours 1 P at 1.54 Å, 1 Li at 1.99 Å, 1 W at 2.06 Å
O ×4 at 0.3846 0.4157 0.5334; neighbours 1 P at 1.50 Å, 1 W at 2.06 Å
O ×4 at 0.5299 0.2396 0.6921; neighbours 1 P at 1.55 Å, 2 Li at 2.02–2.07 Å, 1 W at 2.16 Å
O ×4 at 0.1107 0.9649 0.2715; neighbours 1 P at 1.55 Å, 2 Li at 1.93–2.07 Å, 1 W at 2.12 Å
O ×4 at 0.9267 0.1606 0.0795; neighbours 1 P at 1.54 Å, 1 Li at 1.91 Å, 1 W at 2.08 Å
O ×4 at 0.1445 0.2439 0.3160; neighbours 1 P at 1.52 Å, 1 Li at 1.95 Å, 1 W at 2.13 Å
O ×4 at 0.3081 0.0475 0.4626; neighbours 1 P at 1.49 Å, 1 W at 2.06 Å
O ×4 at 0.5303 0.5222 0.7167; neighbours 1 P at 1.56 Å, 2 Li at 1.93–2.29 Å, 1 W at 2.16 Å
Volume 239.0 Å³ per formula unit, formation energy -2.239 eV/atom

---

Li3WP2O9
Space group P2_1/c (No. 14), 60 atoms in the conventional cell
Cell: a = 4.938 Å, b = 15.971 Å, c = 8.669 Å, β = 102.52 °
Li ×4 at 0.7539 0.3673 0.9106; neighbours 4 O at 1.98–2.16 Å
Li ×4 at 0.7917 0.3791 0.5406; neighbours 4 O at 1.87–1.94 Å
Li ×4 at 0.7329 0.8091 0.9300; neighbours 5 O at 1.91–2.43 Å
P ×4 at 0.8256 0.2214 0.7311; neighbours 4 O at 1.50–1.58 Å
P ×4 at 0.7856 0.9578 0.6961; neighbours 4 O at 1.49–1.56 Å
W ×4 at 0.6966 0.5968 0.8094; neighbours 6 O at 1.71–2.12 Å
O ×4 at 0.0979 0.2086 0.6665; neighbours 1 P at 1.58 Å, 1 W at 2.04 Å, 1 Li at 2.07 Å
O ×4 at 0.9569 0.0385 0.7058; neighbours 1 P at 1.53 Å, 1 W at 1.98 Å
O ×4 at 0.5540 0.6008 0.6109; neighbours 1 W at 1.71 Å, 2 Li at 1.94–2.43 Å
O ×4 at 0.8509 0.9108 0.8483; neighbours 1 P at 1.49 Å, 2 Li at 1.89–1.91 Å
O ×4 at 0.8475 0.9058 0.5576; neighbours 1 P at 1.54 Å, 1 Li at 2.02 Å, 1 W at 2.12 Å
O ×4 at 0.8969 0.1981 0.9024; neighbours 1 P at 1.50 Å, 2 Li at 1.87–2.08 Å
O ×4 at 0.7043 0.3090 0.7050; neighbours 1 P at 1.52 Å, 3 Li at 1.93–2.22 Å
O ×4 at 0.5283 0.4821 0.8453; neighbours 1 P at 1.56 Å, 1 W at 2.06 Å, 1 Li at 2.16 Å
O ×4 at 0.6098 0.1625 0.6224; neighbours 1 P at 1.57 Å, 1 W at 2.03 Å, 1 Li at 2.16 Å
Volume 166.9 Å³ per formula unit, formation energy -2.474 eV/atom

---

LiWP4O12
Space group P2_1/c (No. 14), 72 atoms in the conventional cell
Cell: a = 7.448 Å, b = 8.692 Å, c = 14.965 Å, β = 109.88 °
Li ×4 at 0.1091 0.1061 0.5636; neighbours 3 O at 1.88–2.02 Å
P ×4 at 0.6652 0.7676 0.0760; neighbours 4 O at 1.48–1.60 Å
P ×4 at 0.3384 0.5453 0.7302; neighbours 4 O at 1.49–1.58 Å
P ×4 at 0.2745 0.7575 0.5536; neighbours 4 O at 1.48–1.59 Å
P ×4 at 0.9704 0.5466 0.2017; neighbours 4 O at 1.46–1.61 Å
W ×4 at 0.6176 0.1444 0.1349; neighbours 6 O at 2.06–2.16 Å
O ×4 at 0.1405 0.8860 0.5457; neighbours 1 P at 1.48 Å, 2 Li at 1.96–2.02 Å
O ×4 at 0.2763 0.6495 0.6388; neighbours 2 P at 1.57 Å
O ×4 at 0.8606 0.5252 0.2755; neighbours 2 P at 1.58 Å
O ×4 at 0.6467 0.7894 0.9737; neighbours 1 P at 1.50 Å, 1 W at 2.16 Å
O ×4 at 0.4216 0.6339 0.8201; neighbours 1 P at 1.49 Å, 1 W at 2.09 Å
O ×4 at 0.5143 0.3252 0.9165; neighbours 2 P at 1.59 Å
O ×4 at 0.6886 0.9090 0.1343; neighbours 1 P at 1.48 Å, 1 W at 2.11 Å
O ×4 at 0.5414 0.9150 0.7803; neighbours 1 P at 1.49 Å, 1 W at 2.07 Å
O ×4 at 0.8265 0.6478 0.1176; neighbours 2 P at 1.55–1.61 Å
O ×4 at 0.8663 0.1497 0.2502; neighbours 1 P at 1.48 Å, 1 W at 2.06 Å
O ×4 at 0.0024 0.4006 0.1608; neighbours 1 P at 1.46 Å, 1 Li at 1.88 Å
O ×4 at 0.7552 0.1584 0.0318; neighbours 1 P at 1.49 Å, 1 W at 2.13 Å
Volume 227.8 Å³ per formula unit, formation energy -2.249 eV/atom

---

## Relaxed crystal structures (±0.7 kcal/mol per atom)

LiW2P3O13
Space group P1 (No. 1), 38 atoms in the conventional cell
Cell: a = 8.748 Å, b = 8.879 Å, c = 8.883 Å, α = 107.22 °, β = 110.49 °, γ = 110.24 °
Li ×1 at 0.3704 0.4793 0.9042; neighbours 3 O at 1.96–2.16 Å
Li ×1 at 0.8701 0.9037 0.4823; neighbours 3 O at 1.96–2.16 Å
P ×1 at 0.7529 0.5139 0.4911; neighbours 4 O at 1.51–1.55 Å
P ×1 at 0.9489 0.2616 0.8475; neighbours 4 O at 1.50–1.60 Å
P ×1 at 0.4487 0.8467 0.2618; neighbours 4 O at 1.50–1.60 Å
P ×1 at 0.5714 0.1630 0.7404; neighbours 4 O at 1.48–1.61 Å
P ×1 at 0.0712 0.7407 0.1620; neighbours 4 O at 1.48–1.61 Å
P ×1 at 0.2531 0.4912 0.5139; neighbours 4 O at 1.51–1.55 Å
W ×1 at 0.8334 0.3413 0.1701; neighbours 6 O at 1.69–2.20 Å
W ×1 at 0.6758 0.8348 0.6760; neighbours 6 O at 1.68–2.37 Å
W ×1 at 0.3330 0.1697 0.3389; neighbours 6 O at 1.69–2.20 Å
W ×1 at 0.1753 0.6736 0.8342; neighbours 6 O at 1.68–2.36 Å
O ×1 at 0.9185 0.6025 0.1647; neighbours 1 P at 1.48 Å, 1 W at 2.20 Å
O ×1 at 0.9240 0.5110 0.6125; neighbours 1 P at 1.52 Å, 1 W at 1.97 Å
O ×1 at 0.9753 0.3020 0.0356; neighbours 1 P at 1.51 Å, 1 W at 2.04 Å
O ×1 at 0.7960 0.7144 0.5629; neighbours 1 P at 1.55 Å, 1 Li at 2.01 Å, 1 W at 2.03 Å
O ×1 at 0.7655 0.1430 0.1785; neighbours 1 W at 1.69 Å
O ×1 at 0.9066 0.0664 0.7402; neighbours 1 P at 1.54 Å, 1 W at 2.06 Å, 1 Li at 2.16 Å
O ×1 at 0.6087 0.8474 0.3992; neighbours 1 P at 1.50 Å, 1 Li at 1.96 Å, 1 W at 2.37 Å
O ×1 at 0.7470 0.8246 0.8726; neighbours 1 W at 1.68 Å
O ×1 at 0.4063 0.7381 0.0668; neighbours 1 P at 1.54 Å, 1 W at 2.06 Å, 1 Li at 2.16 Å
O ×1 at 0.7147 0.4442 0.2959; neighbours 1 P at 1.52 Å, 1 W at 2.01 Å
O ×1 at 0.7627 0.2660 0.7391; neighbours 2 P at 1.60 Å
O ×1 at 0.4247 0.6137 0.5132; neighbours 1 P at 1.52 Å, 1 W at 1.97 Å
O ×1 at 0.4746 0.0344 0.3004; neighbours 1 P at 1.51 Å, 1 W at 2.04 Å
O ×1 at 0.5391 0.9713 0.6986; neighbours 1 P at 1.53 Å, 1 W at 1.99 Å
O ×1 at 0.5834 0.4012 0.4985; neighbours 1 P at 1.51 Å, 1 W at 2.00 Å
O ×1 at 0.2627 0.7395 0.2662; neighbours 2 P at 1.60–1.61 Å
O ×1 at 0.2955 0.5599 0.7142; neighbours 1 P at 1.55 Å, 1 Li at 2.01 Å, 1 W at 2.03 Å
O ×1 at 0.6076 0.2652 0.9315; neighbours 1 P at 1.52 Å, 1 W at 2.04 Å
O ×1 at 0.2657 0.1784 0.1404; neighbours 1 W at 1.69 Å
O ×1 at 0.4183 0.1646 0.6005; neighbours 1 P at 1.48 Å, 1 W at 2.20 Å
O ×1 at 0.1075 0.9322 0.2625; neighbours 1 P at 1.52 Å, 1 W at 2.03 Å
O ×1 at 0.2462 0.8698 0.8235; neighbours 1 W at 1.68 Å
O ×1 at 0.2142 0.2958 0.4410; neighbours 1 P at 1.52 Å, 1 W at 2.00 Å
O ×1 at 0.0382 0.6967 0.9697; neighbours 1 P at 1.53 Å, 1 W at 1.99 Å
O ×1 at 0.0840 0.5004 0.4020; neighbours 1 P at 1.51 Å, 1 W at 2.00 Å
O ×1 at 0.1086 0.3976 0.8475; neighbours 1 P at 1.50 Å, 1 Li at 1.96 Å, 1 W at 2.36 Å
Volume 266.9 Å³ per formula unit, formation energy -1011 kcal/mol

Li2W3P8O29
Space group Cc (No. 9), 168 atoms in the conventional cell
Cell: a = 16.816 Å, b = 9.872 Å, c = 13.962 Å, β = 99.87 °
Li ×4 at 0.5214 0.3984 0.5029; neighbours 4 O at 1.91–2.01 Å
Li ×4 at 0.4132 0.2447 0.9657; neighbours 3 O at 1.84–1.98 Å
P ×4 at 0.1271 0.0435 0.6732; neighbours 4 O at 1.45–1.60 Å
P ×4 at 0.3674 0.3129 0.1441; neighbours 4 O at 1.46–1.58 Å
P ×4 at 0.3524 0.9893 0.8716; neighbours 4 O at 1.46–1.58 Å
P ×4 at 0.4438 0.2110 0.6485; neighbours 4 O at 1.45–1.61 Å
P ×4 at 0.5498 0.2154 0.8429; neighbours 4 O at 1.45–1.60 Å
P ×4 at 0.6299 0.3155 0.3604; neighbours 4 O at 1.45–1.59 Å
P ×4 at 0.6473 0.0038 0.1247; neighbours 4 O at 1.45–1.59 Å
P ×4 at 0.8679 0.0355 0.8235; neighbours 4 O at 1.45–1.60 Å
W ×4 at 0.7208 0.7395 0.2672; neighbours 6 O at 1.87–2.00 Å
W ×4 at 0.2751 0.2595 0.7365; neighbours 6 O at 1.86–2.00 Å
W ×4 at 0.5005 0.0837 0.2486; neighbours 6 O at 1.85–1.90 Å
O ×4 at 0.1055 0.0735 0.7782; neighbours 2 P at 1.59 Å
O ×4 at 0.6269 0.6301 0.9564; neighbours 1 P at 1.45 Å, 1 Li at 2.01 Å
O ×4 at 0.1720 0.0954 0.1926; neighbours 1 P at 1.57 Å, 1 W at 1.87 Å
O ×4 at 0.1915 0.1461 0.6556; neighbours 1 P at 1.53 Å, 1 W at 1.99 Å
O ×4 at 0.2813 0.1092 0.3621; neighbours 1 P at 1.53 Å, 1 W at 2.00 Å
O ×4 at 0.3005 0.2308 0.1766; neighbours 1 P at 1.52 Å, 1 W at 2.00 Å
O ×4 at 0.4368 0.4201 0.3938; neighbours 1 P at 1.45 Å, 1 Li at 1.91 Å
O ×4 at 0.8819 0.9401 0.2141; neighbours 2 P at 1.58–1.60 Å
O ×4 at 0.3572 0.2572 0.6501; neighbours 1 P at 1.53 Å, 1 W at 1.98 Å
O ×4 at 0.3278 0.1035 0.7928; neighbours 1 P at 1.58 Å, 1 W at 1.88 Å
O ×4 at 0.3789 0.0529 0.9665; neighbours 1 P at 1.46 Å, 1 Li at 1.98 Å
O ×4 at 0.4206 0.0867 0.3296; neighbours 1 P at 1.57 Å, 1 W at 1.90 Å
O ×4 at 0.4453 0.2228 0.1738; neighbours 1 P at 1.58 Å, 1 W at 1.87 Å
O ×4 at 0.4995 0.2726 0.7436; neighbours 2 P at 1.60 Å
O ×4 at 0.5114 0.2533 0.9248; neighbours 1 P at 1.45 Å, 1 Li at 1.84 Å
O ×4 at 0.4771 0.2446 0.5621; neighbours 1 P at 1.45 Å, 1 Li at 1.94 Å
O ×4 at 0.4436 0.0553 0.6719; neighbours 1 P at 1.57 Å, 1 W at 1.90 Å
O ×4 at 0.5628 0.2050 0.3304; neighbours 1 P at 1.57 Å, 1 W at 1.85 Å
O ×4 at 0.0539 0.9654 0.1008; neighbours 1 P at 1.45 Å, 1 Li at 1.93 Å
O ×4 at 0.6370 0.2656 0.8485; neighbours 1 P at 1.54 Å, 1 W at 1.96 Å
O ×4 at 0.5531 0.0599 0.8241; neighbours 1 P at 1.56 Å, 1 W at 1.89 Å
O ×4 at 0.5776 0.0809 0.1652; neighbours 1 P at 1.58 Å, 1 W at 1.89 Å
O ×4 at 0.6553 0.1297 0.6822; neighbours 1 P at 1.54 Å, 1 W at 1.96 Å
O ×4 at 0.7075 0.2493 0.3400; neighbours 1 P at 1.53 Å, 1 W at 1.99 Å
O ×4 at 0.6388 0.9998 0.0199; neighbours 1 P at 1.45 Å
O ×4 at 0.7874 0.1172 0.8268; neighbours 1 P at 1.58 Å, 1 W at 1.91 Å
O ×4 at 0.7230 0.0891 0.1767; neighbours 1 P at 1.59 Å, 1 W at 1.86 Å
O ×4 at 0.8471 0.1152 0.3251; neighbours 1 P at 1.53 Å, 1 W at 2.00 Å
O ×4 at 0.3588 0.6464 0.5426; neighbours 1 P at 1.46 Å, 1 Li at 1.87 Å
Volume 570.9 Å³ per formula unit, formation energy -2228 kcal/mol

LiW2P3O12
Space group P2_1/c (No. 14), 72 atoms in the conventional cell
Cell: a = 8.481 Å, b = 8.787 Å, c = 14.569 Å, β = 124.29 °
Li ×4 at 0.9892 0.7770 0.6759; neighbours 4 O at 1.95–2.01 Å
P ×4 at 0.4565 0.2505 0.9928; neighbours 4 O at 1.50–1.54 Å
P ×4 at 0.7480 0.3856 0.3516; neighbours 4 O at 1.52–1.54 Å
P ×4 at 0.0335 0.1082 0.6434; neighbours 4 O at 1.52–1.55 Å
W ×4 at 0.3717 0.5340 0.1207; neighbours 6 O at 1.97–2.06 Å
W ×4 at 0.1437 0.9599 0.8853; neighbours 6 O at 1.95–2.08 Å
O ×4 at 0.3933 0.8730 0.9405; neighbours 1 P at 1.53 Å, 1 W at 1.95 Å
O ×4 at 0.8034 0.8834 0.3718; neighbours 1 P at 1.52 Å, 1 W at 2.04 Å
O ×4 at 0.0967 0.5774 0.6687; neighbours 1 P at 1.54 Å, 1 Li at 2.01 Å, 1 W at 2.01 Å
O ×4 at 0.5159 0.6863 0.0955; neighbours 1 P at 1.54 Å, 1 W at 1.98 Å
O ×4 at 0.4791 0.3696 0.0735; neighbours 1 P at 1.50 Å, 1 W at 2.02 Å
O ×4 at 0.7149 0.2158 0.3285; neighbours 1 P at 1.52 Å, 1 W at 2.06 Å
O ×4 at 0.8234 0.4227 0.4714; neighbours 1 P at 1.52 Å, 1 W at 1.97 Å
O ×4 at 0.0780 0.9833 0.7299; neighbours 1 P at 1.55 Å, 1 Li at 1.95 Å, 1 W at 2.01 Å
O ×4 at 0.2572 0.1782 0.9311; neighbours 1 P at 1.54 Å, 1 Li at 1.97 Å, 1 W at 2.08 Å
O ×4 at 0.0053 0.2586 0.6854; neighbours 1 P at 1.53 Å, 1 Li at 2.00 Å, 1 W at 2.08 Å
O ×4 at 0.8479 0.0612 0.5371; neighbours 1 P at 1.52 Å, 1 W at 2.00 Å
O ×4 at 0.5725 0.4849 0.2765; neighbours 1 P at 1.53 Å, 1 W at 1.97 Å
Volume 224.3 Å³ per formula unit, formation energy -946 kcal/mol